Crystal structure (computed, ±0.03 eV per atom)

### K2TaNbO6
Space group P4/mmm (No. 123), 10 atoms in the conventional cell
Cell: a = 3.976 Å, c = 7.953 Å
K ×2 at 0.5000 0.5000 0.2509
Ta ×1 at 0.0000 0.0000 0.0000
Nb ×1 at 0.0000 0.0000 0.5000
O ×2 at 0.0000 0.0000 0.2501
O ×2 at 0.0000 0.5000 0.0000
O ×2 at 0.0000 0.5000 0.5000
Volume 125.7 Å³ per formula unit, formation energy -28.39 eV per formula unit
Same arrangement of atoms: Sr2ZrMoO6